## Relaxed crystal structures (calculated, ±1.2 kcal/mol per atom)

### BaPb2IF5
Space group P4/nmm (No. 129), 18 atoms in the conventional cell, origin choice 2
Cell: a = 5.979 Å, c = 9.867 Å
Ba ×2 at 0.2500 0.7500 0.0000; neighbours 12 F at 2.76–3.01 Å
Pb ×2 at 0.2500 0.2500 0.6918; neighbours 4 F at 2.36 Å, 4 I at 3.54 Å
Pb ×2 at 0.7500 0.7500 0.7343; neighbours 5 F at 2.27–2.39 Å, 4 I at 3.78 Å
I ×2 at 0.2500 0.7500 0.5000; neighbours 8 Pb at 3.54–3.78 Å
F ×2 at 0.2500 0.2500 0.0361; neighbours 1 Pb at 2.27 Å, 4 Ba at 3.01 Å
F ×8 at 0.5144 0.5144 0.1800; neighbours 2 Pb at 2.36–2.39 Å, 2 Ba at 2.76 Å
Volume 176.4 Å³ per formula unit, formation energy -560 kcal/mol
Same arrangement of atoms: BaPb2BrF5

---

### Mn2O3F
Space group Amm2 (No. 38), 12 atoms in the conventional cell
Cell: a = 2.862 Å, b = 6.187 Å, c = 6.963 Å
Mn ×2 at 0.0000 0.5000 0.5150; neighbours 4 O at 1.83–1.86 Å, 2 F at 1.96 Å
Mn ×2 at 0.5000 0.5000 0.9888; neighbours 5 O at 1.89–2.16 Å, 1 F at 2.32 Å
O ×2 at 0.5000 0.5000 0.6784; neighbours 3 Mn at 1.83–2.16 Å
O ×4 at 0.0000 0.3008 0.9978; neighbours 3 Mn at 1.86–1.89 Å
F ×2 at 0.5000 0.5000 0.3222; neighbours 3 Mn at 1.96–2.32 Å
Volume 61.7 Å³ per formula unit, formation energy -285 kcal/mol

---

### LiBeN
Space group P2_1/c (No. 14), 12 atoms in the conventional cell
Cell: a = 4.508 Å, b = 4.717 Å, c = 5.778 Å, β = 125.25 °
Li ×4 at 0.8231 0.5413 0.5869; neighbours 4 N at 2.06–2.20 Å
Be ×4 at 0.5813 0.3929 0.8930; neighbours 3 N at 1.62–1.67 Å
N ×4 at 0.6523 0.1962 0.7000; neighbours 3 Be at 1.62–1.67 Å, 4 Li at 2.06–2.20 Å
Volume 25.1 Å³ per formula unit, formation energy -69 kcal/mol

---

### Na3ScSiGeP2O12
Space group Cc (No. 9), 80 atoms in the conventional cell
Cell: a = 14.746 Å, b = 8.764 Å, c = 8.948 Å, β = 123.31 °
Na ×4 at 0.3065 0.6762 0.9539; neighbours 5 O at 2.26–2.49 Å
Na ×4 at 0.0295 0.6174 0.8100; neighbours 8 O at 2.31–2.88 Å
Na ×4 at 0.6599 0.4323 0.1845; neighbours 6 O at 2.23–2.67 Å
Sc ×4 at 0.0979 0.7392 0.5625; neighbours 6 O at 1.91–2.17 Å
Si ×4 at 0.1432 0.3812 0.7533; neighbours 4 O at 1.58–1.68 Å
Ge ×4 at 0.8974 0.7530 0.9550; neighbours 6 O at 1.81–2.00 Å
P ×4 at 0.9867 0.9644 0.7559; neighbours 4 O at 1.50–1.56 Å
P ×4 at 0.8600 0.4028 0.7612; neighbours 4 O at 1.52–1.55 Å
O ×4 at 0.1559 0.5595 0.7292; neighbours 1 Si at 1.60 Å, 1 Sc at 2.01 Å, 2 Na at 2.26–2.40 Å
O ×4 at 0.8683 0.5777 0.7906; neighbours 1 P at 1.55 Å, 1 Ge at 2.00 Å, 2 Na at 2.31–2.67 Å
O ×4 at 0.4166 0.5601 0.5821; neighbours 1 P at 1.56 Å, 1 Ge at 1.92 Å, 1 Na at 2.49 Å
O ×4 at 0.0525 0.0611 0.9190; neighbours 1 P at 1.50 Å, 1 Sc at 2.05 Å, 1 Na at 2.30 Å
O ×4 at 0.7473 0.3494 0.7040; neighbours 1 P at 1.52 Å, 1 Sc at 2.08 Å, 2 Na at 2.26–2.43 Å
O ×4 at 0.2519 0.2820 0.8135; neighbours 1 Si at 1.63 Å, 1 Ge at 1.81 Å, 1 Na at 2.23 Å
O ×4 at 0.8836 0.3749 0.6151; neighbours 1 P at 1.55 Å, 1 Ge at 1.92 Å, 1 Na at 2.84 Å
O ×4 at 0.1113 0.3780 0.8953; neighbours 1 Si at 1.58 Å, 1 Sc at 1.91 Å, 1 Na at 2.33 Å
O ×4 at 0.9370 0.3218 0.9374; neighbours 1 P at 1.52 Å, 1 Sc at 2.06 Å, 2 Na at 2.38–2.88 Å
O ×4 at 0.0450 0.2889 0.5699; neighbours 1 Si at 1.68 Å, 1 Ge at 1.86 Å, 2 Na at 2.36–2.40 Å
O ×4 at 0.0639 0.8617 0.7377; neighbours 1 P at 1.53 Å, 1 Sc at 2.17 Å, 2 Na at 2.37–2.50 Å
O ×4 at 0.9057 0.8623 0.7700; neighbours 1 P at 1.55 Å, 1 Ge at 1.97 Å, 2 Na at 2.39–2.71 Å
Volume 241.6 Å³ per formula unit, formation energy -1244 kcal/mol

---

### ScCuZn2
Space group Fm-3m (No. 225), 16 atoms in the conventional cell
Cell: a = 6.231 Å
Sc ×4 at 0.0000 0.0000 0.0000; neighbours 8 Zn at 2.70 Å, 6 Cu at 3.12 Å
Zn ×8 at 0.2500 0.7500 0.7500; neighbours 4 Cu at 2.70 Å, 4 Sc at 2.70 Å
Cu ×4 at 0.0000 0.5000 0.0000; neighbours 8 Zn at 2.70 Å, 6 Sc at 3.12 Å
Volume 60.5 Å³ per formula unit, formation energy -22 kcal/mol
Same arrangement of atoms: FeTc2Cl, CaSmCd2, SmErTl2, NaAcIn2

---

### Li3Fe8B8O24
Space group P1 (No. 1), 43 atoms in the conventional cell
Cell: a = 5.147 Å, b = 8.952 Å, c = 9.944 Å, α = 89.86 °, β = 89.33 °, γ = 89.77 °
Li ×1 at 0.6413 0.9803 0.1529; neighbours 4 O at 1.91–2.03 Å
Li ×1 at 0.8589 0.4811 0.3330; neighbours 4 O at 1.89–2.12 Å
Li ×1 at 0.8545 0.5197 0.8273; neighbours 4 O at 1.89–2.01 Å
Fe ×1 at 0.1527 0.1731 0.1262; neighbours 5 O at 1.86–2.04 Å
Fe ×1 at 0.8358 0.1426 0.3797; neighbours 5 O at 1.92–2.20 Å
Fe ×1 at 0.3412 0.3316 0.8712; neighbours 5 O at 1.87–2.03 Å
Fe ×1 at 0.6545 0.3360 0.6142; neighbours 5 O at 1.87–2.12 Å
Fe ×1 at 0.3445 0.6777 0.3661; neighbours 5 O at 1.88–2.04 Å
Fe ×1 at 0.1620 0.8362 0.6285; neighbours 5 O at 1.84–2.09 Å
Fe ×1 at 0.6628 0.6488 0.1130; neighbours 5 O at 1.94–2.24 Å
Fe ×1 at 0.8303 0.8533 0.8696; neighbours 5 O at 1.90–2.15 Å
B ×1 at 0.1643 0.1670 0.6252; neighbours 3 O at 1.33–1.40 Å
B ×1 at 0.3340 0.3443 0.3684; neighbours 3 O at 1.36–1.40 Å
B ×1 at 0.8252 0.1814 0.8733; neighbours 3 O at 1.32–1.42 Å
B ×1 at 0.6667 0.3163 0.1252; neighbours 3 O at 1.34–1.39 Å
B ×1 at 0.3398 0.6610 0.8677; neighbours 3 O at 1.37 Å
B ×1 at 0.6649 0.6740 0.6210; neighbours 3 O at 1.36–1.38 Å
B ×1 at 0.1553 0.8421 0.1230; neighbours 3 O at 1.37–1.39 Å
B ×1 at 0.8318 0.8171 0.3690; neighbours 3 O at 1.34–1.40 Å
O ×1 at 0.2711 0.0314 0.6266; neighbours 1 B at 1.33 Å, 1 Fe at 1.84 Å
O ×1 at 0.0714 0.1986 0.9269; neighbours 1 B at 1.39 Å, 2 Fe at 1.91–2.04 Å
O ×1 at 0.7002 0.0527 0.8729; neighbours 1 B at 1.32 Å, 1 Fe at 1.90 Å
O ×1 at 0.2001 0.2230 0.3199; neighbours 1 B at 1.38 Å, 2 Fe at 2.00–2.09 Å
O ×1 at 0.3026 0.2908 0.6720; neighbours 1 B at 1.40 Å, 2 Fe at 1.94–2.03 Å
O ×1 at 0.7809 0.1821 0.1637; neighbours 1 B at 1.39 Å, 2 Fe at 1.95–2.20 Å, 1 Li at 1.95 Å
O ×1 at 0.9179 0.1928 0.5767; neighbours 1 B at 1.38 Å, 2 Fe at 1.90–2.06 Å
O ×1 at 0.4246 0.3087 0.0665; neighbours 1 B at 1.38 Å, 2 Fe at 1.94–2.00 Å
O ×1 at 0.2186 0.4808 0.3688; neighbours 1 B at 1.36 Å, 1 Fe at 1.88 Å, 1 Li at 1.89 Å
O ×1 at 0.5870 0.3274 0.4160; neighbours 1 B at 1.40 Å, 2 Fe at 2.01–2.12 Å, 1 Li at 2.12 Å
O ×1 at 0.7125 0.3151 0.8244; neighbours 1 B at 1.42 Å, 2 Fe at 1.97–2.12 Å, 1 Li at 1.98 Å
O ×1 at 0.2119 0.5267 0.8691; neighbours 1 B at 1.37 Å, 1 Fe at 1.87 Å, 1 Li at 1.89 Å
O ×1 at 0.7864 0.4470 0.1449; neighbours 1 B at 1.34 Å, 1 Li at 1.94 Å, 1 Fe at 1.94 Å
O ×1 at 0.2969 0.7208 0.1703; neighbours 1 B at 1.39 Å, 2 Fe at 2.00–2.06 Å
O ×1 at 0.4223 0.6944 0.5662; neighbours 1 B at 1.38 Å, 2 Fe at 1.94–2.04 Å
O ×1 at 0.7642 0.5337 0.6366; neighbours 1 B at 1.36 Å, 1 Fe at 1.87 Å, 1 Li at 1.96 Å
O ×1 at 0.5983 0.6668 0.9050; neighbours 1 B at 1.39 Å, 1 Li at 2.01 Å, 2 Fe at 2.08–2.10 Å
O ×1 at 0.0768 0.8134 0.4243; neighbours 1 B at 1.38 Å, 2 Fe at 1.92–2.09 Å
O ×1 at 0.2085 0.7868 0.8260; neighbours 1 B at 1.38 Å, 2 Fe at 2.03–2.07 Å
O ×1 at 0.7188 0.6810 0.3341; neighbours 1 B at 1.40 Å, 1 Li at 1.93 Å, 2 Fe at 1.95–2.24 Å
O ×1 at 0.8005 0.7965 0.6636; neighbours 1 B at 1.37 Å, 2 Fe at 1.92–2.12 Å
O ×1 at 0.2755 0.9780 0.1227; neighbours 1 B at 1.37 Å, 1 Fe at 1.86 Å, 1 Li at 1.91 Å
O ×1 at 0.9019 0.8278 0.0811; neighbours 1 B at 1.38 Å, 1 Li at 2.03 Å, 2 Fe at 2.05–2.15 Å
O ×1 at 0.7050 0.9457 0.3457; neighbours 1 B at 1.34 Å, 1 Fe at 1.92 Å, 1 Li at 1.97 Å
Volume 458.1 Å³ per formula unit, formation energy -2148 kcal/mol